# Crystal structures (computed, from a machine-learned potential, ±0.05 eV/atom)

### LiVF4
Space group P2_1/c (No. 14), 24 atoms in the conventional cell
Cell: a = 7.865 Å, b = 4.984 Å, c = 7.189 Å, β = 104.32 °
Li ×4 at 0.3653 0.2068 0.0138
V ×4 at 0.1722 0.7239 0.7701
F ×4 at 0.3881 0.8851 0.8791
F ×4 at 0.2941 0.4089 0.7367
F ×4 at 0.1780 0.9077 0.5278
F ×4 at 0.0522 0.0450 0.8312
Volume 68.3 Å³ per formula unit, formation energy -3.148 eV/atom

### SnBi
Space group Cmmm (No. 65), 4 atoms in the conventional cell
Cell: a = 3.913 Å, b = 5.379 Å, c = 5.388 Å
Sn ×2 at 0.0000 0.5000 0.0000
Bi ×2 at 0.0000 0.0000 0.5000
Volume 56.7 Å³ per formula unit, formation energy 0.104 eV/atom

### CsNa3TiO4
Space group P-1 (No. 2), 36 atoms in the conventional cell
Cell: a = 6.495 Å, b = 8.499 Å, c = 11.267 Å, α = 82.38 °, β = 76.01 °, γ = 79.52 °
Cs ×2 at 0.0456 0.1380 0.6265
Cs ×2 at 0.0280 0.3818 0.8755
Na ×2 at 0.2046 0.1666 0.1456
Na ×2 at 0.5068 0.6667 0.3915
Na ×2 at 0.1854 0.4446 0.3973
Na ×2 at 0.5393 0.4293 0.1254
Na ×2 at 0.1993 0.9436 0.8959
Na ×2 at 0.5704 0.9575 0.6249
Ti ×2 at 0.1655 0.7151 0.6454
Ti ×2 at 0.5784 0.2125 0.8627
O ×2 at 0.3503 0.8375 0.5408
O ×2 at 0.4255 0.1150 0.7850
O ×2 at 0.1802 0.7141 0.8054
O ×2 at 0.8180 0.0823 0.8973
O ×2 at 0.6686 0.3775 0.7524
O ×2 at 0.5888 0.6883 0.0045
O ×2 at 0.8862 0.7999 0.6452
O ×2 at 0.8004 0.4835 0.4111
Volume 147.7 Å³ per formula unit, formation energy -2.326 eV/atom

### BaAlW4O7
Space group P6_3mc (No. 186), 26 atoms in the conventional cell
Cell: a = 5.744 Å, c = 11.159 Å
Ba ×2 at 0.3333 0.6667 0.9737
Al ×2 at 0.3333 0.6667 0.3629
W ×6 at 0.1764 0.3528 0.6682
W ×2 at 0.0000 0.0000 0.9869
O ×6 at 0.1897 0.3794 0.4831
O ×2 at 0.0000 0.0000 0.2851
O ×6 at 0.4975 0.9949 0.7906
Volume 159.4 Å³ per formula unit, formation energy -1.849 eV/atom